Mixtures of solids and their lowest-energy products at 0 K (calculated)

2 Sb2Te3 + 5 Pt -> 2 PtSb2 + 3 PtTe2   -130 ± 13 kcal/mol
ScCl3 + MgCl2: no products of lower energy found
SnBr4 + NaBr: no products of lower energy found

* * *

NiF2 + NdF3: no products of lower energy found
2 Sb2O3 + 2 Rh ⟶ 3 SbO2 + Rh2Sb   -75 ± 20 kJ/mol
In2S3 + Sc2S3: no products of lower energy found
Dy2O3 + 2 TiO2 ⟶ Dy2Ti2O7   -107 ± 18 kJ/mol
9 K2S + 5 FeS ⟶ Fe + 2 K9Fe2S7   -460 ± 120 kJ/mol
GaF3 + In: no products of lower energy found
PtF4 + SiF4: no products of lower energy found
4 PuTe2 + Ru ⟶ 2 Pu2Te3 + RuTe2   -38 ± 50 kJ/mol
HfBr4 + AgBr: no products of lower energy found
MnO2 + WO2 ⟶ MnWO4   -204 ± 10 kJ/mol

* * *

UCl6 + CeCl3: no products of lower energy found
LaI3 + Sn: no products of lower energy found
MnBr2 + Ta: no products of lower energy found